Crystal structures (computed, ±1.2 kcal/mol per atom)

CaZrSi6O18
Space group P1 (No. 1), 52 atoms in the conventional cell
Cell: a = 7.789 Å, b = 9.814 Å, c = 9.822 Å, α = 89.84 °, β = 76.20 °, γ = 76.16 °
Ca ×1 at 0.5678 0.4654 0.0074
Ca ×1 at 0.4310 0.9931 0.5358
Zr ×1 at 0.4995 0.7285 0.7721
Zr ×1 at 0.5006 0.2277 0.2715
Si ×1 at 0.1437 0.8076 0.5852
Si ×1 at 0.8563 0.4155 0.1929
Si ×1 at 0.1432 0.0410 0.3519
Si ×1 at 0.8569 0.6475 0.9582
Si ×1 at 0.2479 0.2633 0.0305
Si ×1 at 0.7521 0.9700 0.7365
Si ×1 at 0.2481 0.4853 0.8066
Si ×1 at 0.7520 0.1934 0.5140
Si ×1 at 0.1995 0.4932 0.5078
Si ×1 at 0.8002 0.4925 0.5067
Si ×1 at 0.1995 0.9637 0.0382
Si ×1 at 0.8011 0.9616 0.0357
O ×1 at 0.2327 0.3444 0.8889
O ×1 at 0.7674 0.1115 0.6552
O ×1 at 0.0581 0.3145 0.1490
O ×1 at 0.9415 0.8511 0.6855
O ×1 at 0.2807 0.4449 0.6429
O ×1 at 0.7191 0.3573 0.5532
O ×1 at 0.3373 0.8266 0.9567
O ×1 at 0.6635 0.0436 0.1724
O ×1 at 0.4113 0.2965 0.0879
O ×1 at 0.5882 0.9127 0.7043
O ×1 at 0.1737 0.9525 0.2075
O ×1 at 0.8263 0.7924 0.0462
O ×1 at 0.0006 0.7269 0.2724
O ×1 at 0.1683 0.9296 0.4738
O ×1 at 0.8318 0.5261 0.0702
O ×1 at 0.1720 0.1935 0.6720
O ×1 at 0.8260 0.2635 0.8732
O ×1 at 0.0579 0.6037 0.8564
O ×1 at 0.9424 0.1431 0.3960
O ×1 at 0.0003 0.9932 0.0064
O ×1 at 0.4660 0.6387 0.2263
O ×1 at 0.5335 0.7749 0.3613
O ×1 at 0.5010 0.7554 0.2441
O ×1 at 0.6977 0.6461 0.8811
O ×1 at 0.3024 0.1183 0.3529
O ×1 at 0.6992 0.3361 0.1904
O ×1 at 0.3005 0.8107 0.6645
O ×1 at 0.8244 0.5039 0.3376
O ×1 at 0.1761 0.6623 0.4974
O ×1 at 0.3348 0.4089 0.3714
O ×1 at 0.6649 0.6292 0.5907
O ×1 at 0.9999 0.4624 0.5377
O ×1 at 0.2799 0.0993 0.9921
O ×1 at 0.7205 0.0092 0.9004
O ×1 at 0.4105 0.5442 0.8394
O ×1 at 0.5899 0.1598 0.4553
Volume 353.4 Å³ per formula unit, formation energy -1637 kcal/mol

Li4Ni4MnO10
Space group P-1 (No. 2), 38 atoms in the conventional cell
Cell: a = 5.686 Å, b = 6.482 Å, c = 9.866 Å, α = 97.35 °, β = 106.30 °, γ = 102.69 °
Li ×2 at 0.8072 0.2867 0.2124
Li ×2 at 0.6938 0.7116 0.7921
Li ×1 at 0.5000 0.5000 0.0000
Li ×2 at 0.8874 0.9127 0.5897
Li ×1 at 0.0000 0.5000 0.0000
Mn ×1 at 0.5000 0.5000 0.5000
Mn ×1 at 0.0000 0.5000 0.5000
Ni ×2 at 0.7916 0.2903 0.6974
Ni ×2 at 0.5938 0.0968 0.8992
Ni ×2 at 0.7016 0.7023 0.2963
Ni ×2 at 0.0963 0.0973 0.9031
O ×2 at 0.7699 0.0163 0.7738
O ×2 at 0.8376 0.5860 0.6354
O ×2 at 0.7732 0.9933 0.2365
O ×2 at 0.6230 0.3676 0.8466
O ×2 at 0.8520 0.6313 0.1493
O ×2 at 0.4322 0.1713 0.0383
O ×2 at 0.3381 0.5934 0.6348
O ×2 at 0.4423 0.2346 0.5599
O ×2 at 0.9591 0.1804 0.0497
O ×2 at 0.9817 0.2308 0.5602
Volume 166.7 Å³ per formula unit, formation energy -702 kcal/mol

CeTh3O8
Space group R-3m (No. 166), 36 atoms in the conventional cell
Cell: a = 3.910 Å, c = 38.216 Å
Ce ×3 at 0.6667 0.3333 0.3333
Th ×6 at 0.6667 0.3333 0.0819
Th ×3 at 0.3333 0.6667 0.1667
O ×6 at 0.0000 0.0000 0.1879
O ×6 at 0.6667 0.3333 0.2726
O ×6 at 0.6667 0.3333 0.0195
O ×6 at 0.3333 0.6667 0.1032
Volume 168.6 Å³ per formula unit, formation energy -1146 kcal/mol
Same arrangement of atoms: CePr3O8

ZnCu2H7PO9
Space group P2_1/c (No. 14), 80 atoms in the conventional cell
Cell: a = 7.453 Å, b = 10.155 Å, c = 9.733 Å, β = 102.75 °
Zn ×4 at 0.4311 0.0739 0.2863
Cu ×4 at 0.0079 0.0714 0.3678
Cu ×4 at 0.0400 0.2519 0.1389
P ×4 at 0.4362 0.2970 0.0825
H ×4 at 0.1310 0.0188 0.1536
H ×4 at 0.7535 0.1890 0.2138
H ×4 at 0.7688 0.3885 0.0164
H ×4 at 0.7257 0.3838 0.4848
H ×4 at 0.8368 0.3209 0.3822
H ×4 at 0.1850 0.3581 0.3959
H ×4 at 0.3026 0.4042 0.2912
O ×4 at 0.5288 0.1574 0.4652
O ×4 at 0.5188 0.1624 0.1354
O ×4 at 0.2263 0.2835 0.0263
O ×4 at 0.4764 0.3959 0.2050
O ×4 at 0.1627 0.0856 0.2279
O ×4 at 0.8761 0.2163 0.2640
O ×4 at 0.9008 0.4071 0.0360
O ×4 at 0.8447 0.3846 0.4606
O ×4 at 0.1776 0.4044 0.3075
Volume 179.6 Å³ per formula unit, formation energy -654 kcal/mol

HP2NF4
Space group P2_1/c (No. 14), 32 atoms in the conventional cell
Cell: a = 8.493 Å, b = 4.617 Å, c = 13.674 Å, β = 120.40 °
P ×4 at 0.1997 0.0795 0.8500
P ×4 at 0.7800 0.1557 0.3400
H ×4 at 0.5720 0.2185 0.1446
N ×4 at 0.6916 0.1181 0.1997
F ×4 at 0.3685 0.2453 0.9488
F ×4 at 0.7574 0.4959 0.3441
F ×4 at 0.1843 0.8507 0.9308
F ×4 at 0.6047 0.0800 0.3477
Volume 115.6 Å³ per formula unit, formation energy -321 kcal/mol

NiW3P6O24
Space group P1 (No. 1), 34 atoms in the conventional cell
Cell: a = 8.482 Å, b = 8.491 Å, c = 8.744 Å, α = 90.34 °, β = 118.56 °, γ = 119.93 °
Ni ×1 at 0.2842 0.1416 0.4263
P ×1 at 0.4950 0.5265 0.7432
P ×1 at 0.7776 0.2551 0.7401
P ×1 at 0.2148 0.9653 0.7437
P ×1 at 0.7840 0.0327 0.2513
P ×1 at 0.2229 0.7504 0.2577
P ×1 at 0.4983 0.4671 0.2502
W ×1 at 0.7115 0.8569 0.5730
W ×1 at 0.2872 0.6464 0.9241
W ×1 at 0.7163 0.3564 0.0793
O ×1 at 0.4062 0.5177 0.0770
O ×1 at 0.5637 0.8927 0.0689
O ×1 at 0.6742 0.6959 0.7313
O ×1 at 0.2081 0.6793 0.0843
O ×1 at 0.3821 0.6052 0.7829
O ×1 at 0.3254 0.3510 0.5838
O ×1 at 0.7422 0.0539 0.7099
O ×1 at 0.0054 0.3960 0.7826
O ×1 at 0.1651 0.7718 0.7762
O ×1 at 0.7471 0.0104 0.4071
O ×1 at 0.9586 0.0204 0.2705
O ×1 at 0.3905 0.7329 0.4212
O ×1 at 0.6108 0.2657 0.5842
O ×1 at 0.0301 0.9765 0.7195
O ×1 at 0.2502 0.9814 0.5937
O ×1 at 0.8175 0.2306 0.2310
O ×1 at 0.9977 0.5846 0.2207
O ×1 at 0.2530 0.9364 0.2726
O ×1 at 0.6632 0.6568 0.4171
O ×1 at 0.6502 0.4217 0.2358
O ×1 at 0.7853 0.2897 0.9201
O ×1 at 0.3314 0.3092 0.2674
O ×1 at 0.4275 0.1310 0.9300
O ×1 at 0.6223 0.4908 0.9233
Volume 454.0 Å³ per formula unit, formation energy -1755 kcal/mol

Crystal structures (±0.05 eV/atom)

KHoF4
Space group P3_1 (No. 144), 108 atoms in the conventional cell
Cell: a = 13.997 Å, c = 10.143 Å
K ×3 at 0.1150 0.7317 0.0107
K ×3 at 0.6004 0.7132 0.9827
K ×3 at 0.4352 0.3730 0.0162
K ×3 at 0.9449 0.4033 0.9875
K ×3 at 0.2834 0.0515 0.9884
K ×3 at 0.7915 0.0593 0.0179
Ho ×3 at 0.4675 0.9074 0.0037
Ho ×3 at 0.6184 0.2178 0.0165
Ho ×3 at 0.1123 0.2406 0.9917
Ho ×3 at 0.2767 0.5505 0.0100
Ho ×3 at 0.7866 0.5748 0.0109
Ho ×3 at 0.9371 0.8845 0.9854
F ×3 at 0.4665 0.8654 0.2217
F ×3 at 0.4034 0.8575 0.7961
F ×3 at 0.5471 0.2882 0.8750
F ×3 at 0.6612 0.2646 0.6845
F ×3 at 0.0712 0.2017 0.7747
F ×3 at 0.1216 0.1871 0.2003
F ×3 at 0.3220 0.5954 0.6755
F ×3 at 0.2157 0.6300 0.8676
F ×3 at 0.7229 0.5186 0.8035
F ×3 at 0.7895 0.5364 0.2286
F ×3 at 0.8827 0.9208 0.7929
F ×3 at 0.0740 0.0127 0.6537
F ×3 at 0.0989 0.7073 0.2639
F ×3 at 0.1382 0.7490 0.7549
F ×3 at 0.5780 0.6893 0.7264
F ×3 at 0.1412 0.4032 0.9036
F ×3 at 0.4577 0.3972 0.7636
F ×3 at 0.4230 0.3540 0.2686
F ×3 at 0.4882 0.0659 0.9124
F ×3 at 0.9215 0.3743 0.7306
F ×3 at 0.2737 0.0287 0.7346
F ×3 at 0.7976 0.7233 0.9095
F ×3 at 0.8168 0.0797 0.7621
F ×3 at 0.7898 0.0339 0.2738
Volume 95.6 Å³ per formula unit, formation energy -3.975 eV/atom

Co4Ge
Space group R-3m (No. 166), 15 atoms in the conventional cell
Cell: a = 2.615 Å, c = 29.471 Å
Co ×6 at 0.3333 0.6667 0.0672
Co ×6 at 0.6667 0.3333 0.1331
Ge ×3 at 0.6667 0.3333 0.3333
Volume 58.2 Å³ per formula unit, formation energy 0.131 eV/atom

SrBeO3
Space group Pm-3m (No. 221), 5 atoms in the conventional cell
Cell: a = 3.690 Å
Sr ×1 at 0.0000 0.0000 0.0000
Be ×1 at 0.5000 0.5000 0.5000
O ×3 at 0.5000 0.5000 0.0000
Volume 50.2 Å³ per formula unit, formation energy -1.928 eV/atom